# Lowest-energy products of mixtures of solids, 0 K (calculated, machine-learned potential)

AlCl3 + Hg: no products of lower energy found

Co2S3 + 6 Cs ⟶ 2 Co + 3 Cs2S
Formation energies (kcal/mol): Co2S3 -59.7; Cs 0.0; Co 0.0; Cs2S -86.3.
ΔE = 2×(0.0) + 3×(-86.3) − 1×(-59.7) − 6×(0.0) ≈ -199 ± 9 kcal/mol

EuBr2 + HoBr3: no products of lower energy found

9 PuSe2 + 4 Al = 2 Al2Se3 + 3 Pu3Se4   -7.23 ± 1.2 eV
FeBr2 + SiBr4: no products of lower energy found
ReSe2 + PdSe: no products of lower energy found
3 La2S3 + In2S3 = 2 La3InS6   -0.43 ± 0.5 eV
Er2S3 + Co: no products of lower energy found
CCl4 + MnCl2: no products of lower energy found
WSe2 + SiSe2: no products of lower energy found
ScBr3 + AlBr3: no products of lower energy found

PmCl3 + TcCl4: no products of lower energy found
FeI2 + GeI4: no products of lower energy found
OsCl4 + PmCl3: no products of lower energy found

CdS + Yb2S3: no products of lower energy found
Rb2Te + Mo: no products of lower energy found
MgF2 + Al: no products of lower energy found
ThS2 + SnS: no products of lower energy found
2 NiI2 + Zr -> 2 Ni + ZrI4   -72 ± 3 kcal/mol
Re2O7 + Yb2O3: no products of lower energy found
3 Np2O5 + 10 Ac -> 6 Np + 5 Ac2O3   -550 ± 14 kcal/mol
GeI4 + 4 Na -> Ge + 4 NaI   -239 ± 4 kcal/mol

2 NiSe + Th ⟶ 2 Ni + ThSe2   -428 ± 18 kJ/mol
8 Y2S3 + 12 Ti ⟶ 6 Ti2S + Y5S7 + 11 YS   -318 ± 130 kJ/mol
3 SiTe2 + 4 Ho ⟶ 3 Si + 2 Ho2Te3   -1612 ± 50 kJ/mol
BeO + Ga2O3: no products of lower energy found
3 PaBr5 + 5 Gd ⟶ 3 Pa + 5 GdBr3   -1367 ± 40 kJ/mol
ThI4 + PrI3: no products of lower energy found
Rh2S3 + Dy2S3: no products of lower energy found
CeI3 + Bi: no products of lower energy found
NiO + IrO2: no products of lower energy found
22 YCl3 + 15 Ho ⟶ 3 Ho5Cl11 + 11 Y2Cl3   -303 ± 80 kJ/mol

WBr4 + 2 Hg ⟶ Hg2Br2 + WBr2   −22 ± 3 kcal/mol
2 EuBr3 + Cd ⟶ CdBr2 + 2 EuBr2   −56 ± 4 kcal/mol
Gd2Se3 + Pb: no products of lower energy found
HgCl2 + CCl4: no products of lower energy found
CeBr3 + FeBr3: no products of lower energy found
SnI2 + 2 NbI5 ⟶ 2 NbI4 + SnI4   −7 ± 3 kcal/mol
PdS2 + CuS: no products of lower energy found
LiCl + Cd: no products of lower energy found
5 CeS2 + 4 Np ⟶ Ce2S3 + 3 CeS + 4 NpS   −232 ± 40 kcal/mol
3 Eu2O3 + 9 Mg ⟶ 2 Mg2Eu + 4 EuO + 5 MgO   −114 ± 11 kcal/mol